Relaxed crystal structures (computed, ±1.2 kcal/mol per atom)

### K3AsF12
Space group P1 (No. 1), 16 atoms in the conventional cell
Cell: a = 4.735 Å, b = 7.757 Å, c = 7.927 Å, α = 114.68 °, β = 102.45 °, γ = 99.90 °
K ×1 at 0.1020 0.5464 0.0142
K ×1 at 0.1874 0.9919 0.5988
K ×1 at 0.5625 0.4153 0.3829
As ×1 at 0.9151 0.9965 0.0530
F ×1 at 0.1164 0.1868 0.0255
F ×1 at 0.3811 0.6141 0.6983
F ×1 at 0.6474 0.2743 0.6489
F ×1 at 0.7256 0.8081 0.0842
F ×1 at 0.4762 0.7470 0.3988
F ×1 at 0.5150 0.3597 0.8744
F ×1 at 0.8965 0.1711 0.2709
F ×1 at 0.1150 0.4659 0.6469
F ×1 at 0.9462 0.8247 0.8375
F ×1 at 0.0774 0.6010 0.3567
F ×1 at 0.2504 0.9891 0.1841
F ×1 at 0.5858 0.0080 0.9250
Volume 246.8 Å³ per formula unit, formation energy -733 kcal/mol

### CrBi8O15
Space group P2_1/m (No. 11), 96 atoms in the conventional cell
Cell: a = 9.584 Å, b = 11.886 Å, c = 13.807 Å, β = 104.47 °
Cr ×2 at 0.1448 0.2500 0.9815
Cr ×2 at 0.7651 0.2500 0.2555
Bi ×2 at 0.1537 0.7500 0.2334
Bi ×4 at 0.8402 0.4109 0.0192
Bi ×4 at 0.8446 0.5741 0.7471
Bi ×2 at 0.8363 0.7500 0.5241
Bi ×4 at 0.8317 0.0711 0.5118
Bi ×4 at 0.5491 0.5600 0.8904
Bi ×4 at 0.4748 0.5791 0.3756
Bi ×4 at 0.1870 0.3993 0.7394
Bi ×2 at 0.5372 0.7500 0.6273
Bi ×2 at 0.5105 0.2500 0.8533
O ×4 at 0.7564 0.4747 0.8763
O ×4 at 0.6181 0.5806 0.6967
O ×2 at 0.2062 0.7500 0.6209
O ×2 at 0.0295 0.2500 0.6906
O ×2 at 0.4121 0.7500 0.7894
O ×2 at 0.6906 0.7500 0.0340
O ×4 at 0.1659 0.8639 0.7830
O ×4 at 0.8877 0.5760 0.5993
O ×2 at 0.6929 0.7500 0.2623
O ×4 at 0.2195 0.6039 0.3290
O ×2 at 0.3974 0.7500 0.2687
O ×4 at 0.3934 0.9294 0.5152
O ×4 at 0.0566 0.1371 0.9262
O ×2 at 0.8540 0.7500 0.8990
O ×4 at 0.3734 0.5465 0.9779
O ×4 at 0.5644 0.9319 0.1992
O ×4 at 0.7934 0.5680 0.4026
O ×2 at 0.2146 0.2500 0.3212
O ×2 at 0.6088 0.7500 0.4916
O ×2 at 0.2260 0.7500 0.0341
Volume 380.7 Å³ per formula unit, formation energy -723 kcal/mol

### V7W6O30
Space group P1 (No. 1), 43 atoms in the conventional cell
Cell: a = 5.034 Å, b = 5.077 Å, c = 22.883 Å, α = 90.18 °, β = 90.04 °, γ = 119.63 °
V ×1 at 0.3119 0.6779 0.2901
V ×1 at 0.3163 0.6716 0.0112
V ×1 at 0.3348 0.6681 0.8917
V ×1 at 0.6810 0.3251 0.9833
V ×1 at 0.6496 0.3202 0.7175
V ×1 at 0.3544 0.6724 0.6997
V ×1 at 0.6462 0.3368 0.3039
W ×1 at 0.3570 0.6896 0.4068
W ×1 at 0.6683 0.3553 0.1098
W ×1 at 0.7178 0.3652 0.5989
W ×1 at 0.9727 0.9997 0.2056
W ×1 at 0.0113 0.0387 0.5029
W ×1 at 0.9870 0.9913 0.8076
O ×1 at 0.9486 0.6517 0.1549
O ×1 at 0.3275 0.2596 0.5489
O ×1 at 0.0086 0.6049 0.3458
O ×1 at 0.9867 0.6432 0.7425
O ×1 at 0.4044 0.4437 0.9552
O ×1 at 0.2800 0.9363 0.8397
O ×1 at 0.2518 0.9189 0.4512
O ×1 at 0.6230 0.5936 0.6503
O ×1 at 0.3129 0.0140 0.2506
O ×1 at 0.9662 0.3743 0.0489
O ×1 at 0.4017 0.0062 0.0492
O ×1 at 0.6691 0.6959 0.8454
O ×1 at 0.4466 0.0407 0.6537
O ×1 at 0.6770 0.6884 0.2497
O ×1 at 0.0576 0.3247 0.4499
O ×1 at 0.9258 0.6638 0.5465
O ×1 at 0.3122 0.3065 0.7470
O ×1 at 0.5831 0.9866 0.3513
O ×1 at 0.3307 0.2502 0.1533
O ×1 at 0.6213 0.0179 0.9456
O ×1 at 0.0383 0.6431 0.9513
O ×1 at 0.6783 0.9833 0.7478
O ×1 at 0.3795 0.4111 0.3475
O ×1 at 0.7168 0.0555 0.5476
O ×1 at 0.7357 0.0428 0.1498
O ×1 at 0.5996 0.5832 0.0570
O ×1 at 0.9821 0.3071 0.2491
O ×1 at 0.0296 0.4093 0.6437
O ×1 at 0.6648 0.7236 0.4507
O ×1 at 0.0320 0.3080 0.8470
Volume 508.4 Å³ per formula unit, formation energy -2243 kcal/mol

### MgNb4O10
Space group P1 (No. 1), 15 atoms in the conventional cell
Cell: a = 4.064 Å, b = 6.571 Å, c = 6.704 Å, α = 87.54 °, β = 89.97 °, γ = 87.69 °
Mg ×1 at 0.7602 0.4396 0.8316
Nb ×1 at 0.2811 0.1319 0.9298
Nb ×1 at 0.2351 0.7325 0.6829
Nb ×1 at 0.7697 0.2871 0.2957
Nb ×1 at 0.7198 0.8392 0.0918
O ×1 at 0.7765 0.1590 0.9647
O ×1 at 0.2619 0.4462 0.8198
O ×1 at 0.7436 0.7402 0.7665
O ×1 at 0.2604 0.0309 0.6747
O ×1 at 0.2444 0.6732 0.4377
O ×1 at 0.7631 0.3566 0.5427
O ×1 at 0.7339 0.9745 0.3205
O ×1 at 0.2497 0.2412 0.2212
O ×1 at 0.7322 0.5330 0.1349
O ×1 at 0.2182 0.8316 0.0271
Volume 178.7 Å³ per formula unit, formation energy -930 kcal/mol

### Zn2Cu2CNCl7
Space group Pc (No. 7), 26 atoms in the conventional cell
Cell: a = 5.972 Å, b = 6.346 Å, c = 16.630 Å, β = 109.12 °
Zn ×2 at 0.0616 0.8434 0.0866
Zn ×2 at 0.6621 0.6762 0.2222
Cu ×2 at 0.5239 0.2348 0.0822
Cu ×2 at 0.7317 0.4794 0.9151
C ×2 at 0.3751 0.8131 0.8324
N ×2 at 0.5148 0.6959 0.8763
Cl ×2 at 0.4781 0.2519 0.9486
Cl ×2 at 0.0679 0.6743 0.9695
Cl ×2 at 0.1563 0.1919 0.0860
Cl ×2 at 0.8842 0.2187 0.8511
Cl ×2 at 0.2699 0.6801 0.2089
Cl ×2 at 0.6790 0.8406 0.0988
Cl ×2 at 0.7595 0.3293 0.2075
Volume 297.7 Å³ per formula unit, formation energy -194 kcal/mol

### MgCuN
Space group P4/mmm (No. 123), 3 atoms in the conventional cell
Cell: a = 3.090 Å, c = 3.739 Å
Mg ×1 at 0.5000 0.5000 0.0000
Cu ×1 at 0.0000 0.0000 0.5000
N ×1 at 0.0000 0.0000 0.0000
Volume 35.7 Å³ per formula unit, formation energy -22 kcal/mol